# Relaxed crystal structures (calculated, ±0.05 eV per atom)

### LiNiP3O9
Space group P2_12_12_1 (No. 19), 56 atoms in the conventional cell
Cell: a = 5.097 Å, b = 10.201 Å, c = 12.573 Å
Li ×4 at 0.6196 0.6067 0.5801; neighbours 4 O at 1.96–2.36 Å
Ni ×4 at 0.0244 0.5417 0.3991; neighbours 5 O at 1.95–2.03 Å
P ×4 at 0.3753 0.5652 0.1239; neighbours 4 O at 1.47–1.61 Å
P ×4 at 0.9520 0.6537 0.8634; neighbours 4 O at 1.48–1.61 Å
P ×4 at 0.5069 0.6884 0.3229; neighbours 4 O at 1.48–1.59 Å
O ×4 at 0.9666 0.5289 0.5582; neighbours 1 P at 1.50 Å, 1 Li at 1.96 Å, 1 Ni at 2.03 Å
O ×4 at 0.0951 0.5370 0.1409; neighbours 1 P at 1.47 Å, 1 Li at 1.98 Å
O ×4 at 0.1447 0.5672 0.9162; neighbours 1 P at 1.48 Å, 1 Ni at 2.03 Å
O ×4 at 0.5192 0.5741 0.2374; neighbours 2 P at 1.59–1.61 Å
O ×4 at 0.6773 0.6091 0.8495; neighbours 1 P at 1.48 Å, 1 Ni at 1.95 Å
O ×4 at 0.2341 0.7051 0.3657; neighbours 1 P at 1.50 Å, 1 Ni at 2.02 Å, 1 Li at 2.12 Å
O ×4 at 0.7154 0.6665 0.4033; neighbours 1 P at 1.48 Å, 1 Ni at 2.03 Å, 1 Li at 2.36 Å
O ×4 at 0.0756 0.6896 0.7491; neighbours 2 P at 1.58–1.61 Å
O ×4 at 0.4429 0.7077 0.0788; neighbours 2 P at 1.59 Å
Volume 163.4 Å³ per formula unit, formation energy -32.35 eV per formula unit

### FeCu3
Space group P6_3/mmc (No. 194), 8 atoms in the conventional cell
Cell: a = 5.135 Å, c = 4.179 Å
Fe ×2 at 0.6667 0.3333 0.2500; neighbours 12 Cu at 2.56 Å
Cu ×6 at 0.3324 0.1662 0.7500; neighbours 8 Cu at 2.56–2.57 Å, 4 Fe at 2.56 Å
Volume 47.7 Å³ per formula unit, formation energy 0.69 eV per formula unit

### GaTa4Se8
Space group R3m (No. 160), 39 atoms in the conventional cell
Cell: a = 7.275 Å, c = 18.197 Å
Ta ×9 at 0.6005 0.8003 0.2029; neighbours 6 Se at 2.52–2.79 Å
Ta ×3 at 0.3333 0.6667 0.0595; neighbours 6 Se at 2.51–2.74 Å
Ga ×3 at 0.0000 0.0000 0.0039; neighbours 4 Se at 2.42 Å
Se ×9 at 0.9752 0.4876 0.1197; neighbours 3 Ta at 2.51–2.53 Å
Se ×3 at 0.3333 0.6667 0.3062; neighbours 3 Ta at 2.52 Å
Se ×9 at 0.3093 0.1547 0.2874; neighbours 1 Ga at 2.43 Å, 3 Ta at 2.74–2.75 Å
Se ×3 at 0.0000 0.0000 0.1368; neighbours 1 Ga at 2.42 Å, 3 Ta at 2.79 Å
Volume 278.0 Å³ per formula unit, formation energy -12.01 eV per formula unit

### DyPO4
Space group I4_1/amd (No. 141), 24 atoms in the conventional cell, origin choice 2
Cell: a = 6.894 Å, c = 6.025 Å
Dy ×4 at 0.0000 0.2500 0.8750; neighbours 8 O at 2.31–2.38 Å
P ×4 at 0.0000 0.7500 0.6250; neighbours 4 O at 1.54 Å
O ×16 at 0.0000 0.0755 0.2161; neighbours 1 P at 1.54 Å, 2 Dy at 2.31–2.38 Å
Volume 71.6 Å³ per formula unit, formation energy -20.37 eV per formula unit

### LaSe2O6
Space group Pca2_1 (No. 29), 72 atoms in the conventional cell
Cell: a = 8.556 Å, b = 7.030 Å, c = 20.089 Å
La ×4 at 0.7990 0.9178 0.5813; neighbours 10 O at 2.50–2.69 Å
La ×4 at 0.6979 0.4178 0.5039; neighbours 10 O at 2.50–2.69 Å
Se ×4 at 0.9537 0.4359 0.6351; neighbours 3 O at 1.68–1.73 Å
Se ×4 at 0.5432 0.9359 0.4501; neighbours 3 O at 1.68–1.73 Å
Se ×4 at 0.9954 0.9799 0.7236; neighbours 3 O at 1.64–1.68 Å
Se ×4 at 0.5018 0.4799 0.3616; neighbours 3 O at 1.64–1.68 Å
O ×4 at 0.8319 0.2646 0.6061; neighbours 1 Se at 1.70 Å, 2 La at 2.50–2.59 Å
O ×4 at 0.1335 0.3680 0.6116; neighbours 1 Se at 1.68 Å, 2 La at 2.53–2.69 Å
O ×4 at 0.9276 0.5954 0.5705; neighbours 1 Se at 1.73 Å, 3 La at 2.53–2.69 Å
O ×4 at 0.3634 0.8680 0.4736; neighbours 1 Se at 1.68 Å, 2 La at 2.53–2.69 Å
O ×4 at 0.5693 0.0954 0.5147; neighbours 1 Se at 1.73 Å, 3 La at 2.53–2.69 Å
O ×4 at 0.6650 0.7647 0.4791; neighbours 1 Se at 1.70 Å, 2 La at 2.50–2.59 Å
O ×4 at 0.8201 0.8867 0.7124; neighbours 1 Se at 1.65 Å, 1 La at 2.65 Å
O ×4 at 0.0625 0.9682 0.6451; neighbours 1 Se at 1.68 Å, 2 La at 2.53–2.62 Å
O ×4 at 0.9878 0.1991 0.7508; neighbours 1 Se at 1.64 Å
O ×4 at 0.4345 0.4683 0.4401; neighbours 1 Se at 1.68 Å, 2 La at 2.53–2.62 Å
O ×4 at 0.6771 0.3869 0.3729; neighbours 1 Se at 1.65 Å, 1 La at 2.65 Å
O ×4 at 0.5093 0.6990 0.3343; neighbours 1 Se at 1.64 Å
Volume 151.0 Å³ per formula unit, formation energy -15.06 eV per formula unit

### Sb2TeSeF10
Space group Pbcm (No. 57), 112 atoms in the conventional cell
Cell: a = 8.454 Å, b = 15.845 Å, c = 15.796 Å
Sb ×4 at 0.8503 0.3139 0.2500; neighbours 4 F at 1.93–2.23 Å
Sb ×4 at 0.8929 0.4737 0.7500; neighbours 6 F at 1.86–1.96 Å
Sb ×4 at 0.6150 0.7291 0.2500; neighbours 6 F at 1.86–1.95 Å
Sb ×4 at 0.0098 0.2500 0.5000; neighbours 6 F at 1.87–1.89 Å
Te ×8 at 0.6728 0.5160 0.4390; neighbours 2 Se at 2.47 Å
Se ×8 at 0.5104 0.6032 0.5362; neighbours 2 Te at 2.47 Å
F ×8 at 0.7532 0.3850 0.3346; neighbours 1 Sb at 1.93 Å
F ×4 at 0.3894 0.7454 0.7500; neighbours 2 Sb at 1.95–2.23 Å
F ×8 at 0.6006 0.7288 0.3684; neighbours 1 Sb at 1.87 Å
F ×8 at 0.2516 0.4996 0.3348; neighbours 1 Sb at 1.86 Å
F ×4 at 0.3545 0.3454 0.2500; neighbours 1 Sb at 1.86 Å
F ×4 at 0.8344 0.1397 0.2500; neighbours 1 Sb at 1.86 Å
F ×4 at 0.5655 0.8859 0.7500; neighbours 1 Sb at 1.87 Å
F ×8 at 0.1674 0.1690 0.4776; neighbours 1 Sb at 1.88 Å
F ×8 at 0.0132 0.2860 0.1137; neighbours 1 Sb at 1.89 Å
F ×4 at 0.8313 0.7071 0.2500; neighbours 1 Sb at 1.86 Å
F ×8 at 0.0471 0.4561 0.8334; neighbours 1 Sb at 1.87 Å
F ×8 at 0.1463 0.6704 0.0256; neighbours 1 Sb at 1.87 Å
F ×4 at 0.9624 0.5917 0.7500; neighbours 2 Sb at 1.96–2.18 Å
Volume 264.5 Å³ per formula unit, formation energy -29.27 eV per formula unit

### Mg6AlGa
Space group Amm2 (No. 38), 16 atoms in the conventional cell
Cell: a = 5.078 Å, b = 6.129 Å, c = 10.672 Å
Mg ×4 at 0.0000 0.2538 0.0875; neighbours 8 Mg at 3.02–3.15 Å, 2 Al at 3.06–3.09 Å, 2 Ga at 3.06 Å
Mg ×2 at 0.0000 0.0000 0.3344; neighbours 10 Mg at 3.06–3.11 Å, 2 Al at 3.06 Å
Mg ×4 at 0.5000 0.7463 0.4122; neighbours 8 Mg at 3.02–3.15 Å, 2 Ga at 3.05–3.10 Å, 2 Al at 3.06 Å
Mg ×2 at 0.5000 0.0000 0.1655; neighbours 10 Mg at 3.06–3.11 Å, 2 Ga at 3.06 Å
Al ×2 at 0.0000 0.5000 0.3371; neighbours 10 Mg at 3.06–3.09 Å
Ga ×2 at 0.5000 0.5000 0.1635; neighbours 10 Mg at 3.05–3.10 Å
Volume 166.1 Å³ per formula unit, formation energy -0.08 eV per formula unit

### K6Rh2C12O33
Space group P1 (No. 1), 53 atoms in the conventional cell
Cell: a = 6.432 Å, b = 10.045 Å, c = 12.697 Å, α = 106.88 °, β = 95.36 °, γ = 90.57 °
K ×1 at 0.7722 0.3047 0.6608; neighbours 8 O at 2.63–3.53 Å
K ×1 at 0.2350 0.7080 0.3446; neighbours 8 O at 2.63–3.26 Å
K ×1 at 0.5649 0.8498 0.0387; neighbours 7 O at 2.66–3.40 Å
K ×1 at 0.4350 0.1531 0.9622; neighbours 10 O at 2.65–3.52 Å
K ×1 at 0.2711 0.2521 0.4514; neighbours 9 O at 2.63–3.32 Å
K ×1 at 0.7311 0.7600 0.5481; neighbours 9 O at 2.65–3.41 Å
Rh ×1 at 0.8111 0.1710 0.2819; neighbours 6 O at 1.99–2.03 Å
Rh ×1 at 0.1899 0.8393 0.7188; neighbours 6 O at 1.99–2.03 Å
C ×1 at 0.9752 0.1554 0.0869; neighbours 2 O at 1.23–1.29 Å, 1 C at 1.55 Å
C ×1 at 0.0245 0.8463 0.9116; neighbours 2 O at 1.23–1.29 Å, 1 C at 1.55 Å
C ×1 at 0.1360 0.0897 0.1543; neighbours 2 O at 1.22–1.29 Å, 1 C at 1.55 Å
C ×1 at 0.8635 0.9143 0.8461; neighbours 2 O at 1.22–1.29 Å, 1 C at 1.55 Å
C ×1 at 0.6125 0.4215 0.3559; neighbours 2 O at 1.23–1.29 Å, 1 C at 1.55 Å
C ×1 at 0.3882 0.5887 0.6466; neighbours 2 O at 1.23–1.29 Å, 1 C at 1.55 Å
C ×1 at 0.6734 0.9400 0.3404; neighbours 2 O at 1.23–1.28 Å, 1 C at 1.55 Å
C ×1 at 0.3290 0.0727 0.6633; neighbours 2 O at 1.23–1.28 Å, 1 C at 1.55 Å
C ×1 at 0.8476 0.4586 0.3567; neighbours 2 O at 1.22–1.28 Å, 1 C at 1.55 Å
C ×1 at 0.1514 0.5525 0.6413; neighbours 2 O at 1.22–1.28 Å, 1 C at 1.55 Å
C ×1 at 0.7654 0.0481 0.4492; neighbours 2 O at 1.22–1.29 Å, 1 C at 1.55 Å
C ×1 at 0.2379 0.9662 0.5537; neighbours 2 O at 1.22–1.29 Å, 1 C at 1.55 Å
O ×1 at 0.3021 0.0529 0.1177; neighbours 1 C at 1.22 Å, 2 K at 2.66–2.69 Å
O ×1 at 0.6960 0.9475 0.8822; neighbours 1 C at 1.22 Å, 2 K at 2.66–2.70 Å
O ×1 at 0.7647 0.0236 0.5381; neighbours 1 C at 1.22 Å, 2 K at 2.69–2.80 Å
O ×1 at 0.2402 0.9915 0.4652; neighbours 1 C at 1.22 Å, 2 K at 2.68–2.81 Å
O ×1 at 0.4912 0.5150 0.3870; neighbours 1 C at 1.23 Å, 3 K at 2.70–3.32 Å
O ×1 at 0.5097 0.4942 0.6209; neighbours 1 C at 1.23 Å, 3 K at 2.68–3.41 Å
O ×1 at 0.8356 0.1643 0.4392; neighbours 1 C at 1.29 Å, 1 Rh at 2.01 Å, 2 K at 2.83–2.90 Å
O ×1 at 0.1662 0.8496 0.5626; neighbours 1 C at 1.29 Å, 1 Rh at 2.01 Å, 2 K at 2.80–2.90 Å
O ×1 at 0.9639 0.3551 0.3211; neighbours 1 C at 1.28 Å, 1 Rh at 1.99 Å, 1 K at 2.85 Å
O ×1 at 0.0351 0.6560 0.6765; neighbours 1 C at 1.28 Å, 1 Rh at 1.99 Å, 1 K at 2.83 Å
O ×1 at 0.0781 0.0751 0.2448; neighbours 1 C at 1.29 Å, 1 Rh at 2.00 Å, 1 K at 2.87 Å
O ×1 at 0.9227 0.9343 0.7575; neighbours 1 C at 1.29 Å, 1 Rh at 2.01 Å, 1 K at 2.88 Å
O ×1 at 0.6710 0.9805 0.2534; neighbours 1 C at 1.28 Å, 1 Rh at 2.03 Å, 1 K at 2.68 Å
O ×1 at 0.3314 0.0299 0.7491; neighbours 1 C at 1.28 Å, 1 Rh at 2.03 Å, 1 K at 2.65 Å
O ×1 at 0.9108 0.5804 0.3891; neighbours 1 C at 1.22 Å, 2 K at 2.63–2.65 Å
O ×1 at 0.0870 0.4310 0.6068; neighbours 1 C at 1.22 Å, 2 K at 2.63 Å
O ×1 at 0.0258 0.1802 0.0036; neighbours 1 C at 1.23 Å, 1 K at 2.73 Å
O ×1 at 0.9729 0.8176 0.9933; neighbours 1 C at 1.23 Å, 1 K at 2.74 Å
O ×1 at 0.5608 0.2906 0.3210; neighbours 1 C at 1.29 Å, 1 Rh at 2.03 Å, 1 K at 2.70 Å
O ×1 at 0.4401 0.7196 0.6790; neighbours 1 C at 1.29 Å, 1 Rh at 2.03 Å, 1 K at 2.72 Å
O ×1 at 0.6084 0.8259 0.3431; neighbours 1 C at 1.23 Å, 2 K at 2.67–2.91 Å
O ×1 at 0.3932 0.1881 0.6626; neighbours 1 C at 1.23 Å, 2 K at 2.70–2.97 Å
O ×1 at 0.9442 0.5100 0.0378; neighbours 1 O at 1.21 Å
O ×1 at 0.2970 0.4529 0.8330; neighbours 2 O at 1.26 Å
O ×1 at 0.2247 0.7774 0.1366; neighbours 2 K at 2.80–2.92 Å
O ×1 at 0.7652 0.2296 0.8631; neighbours 2 K at 2.78–2.88 Å
O ×1 at 0.4920 0.5548 0.1362; neighbours 1 O at 1.21 Å, 1 K at 3.26 Å
O ×1 at 0.1716 0.3596 0.8408; neighbours 1 O at 1.26 Å, 2 K at 3.20–3.31 Å
O ×1 at 0.5315 0.4346 0.1248; neighbours 1 O at 1.21 Å, 1 K at 3.00 Å
O ×1 at 0.4788 0.4590 0.8829; neighbours 1 O at 1.27 Å, 2 K at 3.52 Å
O ×1 at 0.7936 0.1749 0.1230; neighbours 1 C at 1.29 Å, 1 Rh at 2.02 Å, 2 K at 2.90–3.40 Å
O ×1 at 0.2066 0.8290 0.8760; neighbours 1 C at 1.29 Å, 1 Rh at 2.02 Å, 2 K at 2.91–3.39 Å
O ×1 at 0.0058 0.4981 0.1272; neighbours 1 O at 1.21 Å, 1 K at 3.17 Å
Volume 781.0 Å³ per formula unit, formation energy -58.73 eV per formula unit

---

# Relaxed crystal structures (±3 kJ/mol per atom)

CaMn2P4O14
Space group P1 (No. 1), 21 atoms in the conventional cell
Cell: a = 5.074 Å, b = 6.139 Å, c = 9.306 Å, α = 102.24 °, β = 98.48 °, γ = 104.93 °
Ca ×1 at 0.8300 0.2742 0.0309
Mn ×1 at 0.2845 0.7661 0.3675
Mn ×1 at 0.7233 0.2399 0.6304
P ×1 at 0.1525 0.2405 0.3915
P ×1 at 0.2470 0.1693 0.8470
P ×1 at 0.7455 0.8268 0.1490
P ×1 at 0.8663 0.7660 0.6145
O ×1 at 0.3004 0.4599 0.3529
O ×1 at 0.3588 0.1030 0.4215
O ×1 at 0.5048 0.2263 0.7811
O ×1 at 0.9224 0.6674 0.1757
O ×1 at 0.6859 0.8584 0.9953
O ×1 at 0.0238 0.7373 0.4909
O ×1 at 0.0822 0.8994 0.7673
O ×1 at 0.9352 0.0970 0.2408
O ×1 at 0.0017 0.2763 0.5165
O ×1 at 0.3344 0.2004 0.0128
O ×1 at 0.0391 0.3012 0.8183
O ×1 at 0.4978 0.7841 0.2229
O ×1 at 0.6627 0.9063 0.5832
O ×1 at 0.7004 0.5404 0.6386
Volume 267.4 Å³ per formula unit, formation energy -5109 kJ/mol

Na5LiFe2C2P2O14
Space group P1 (No. 1), 52 atoms in the conventional cell
Cell: a = 6.562 Å, b = 8.780 Å, c = 10.209 Å, α = 91.47 °, β = 90.04 °, γ = 90.69 °
Na ×1 at 0.2486 0.9146 0.8842
Na ×1 at 0.2455 0.9205 0.3821
Na ×1 at 0.0081 0.7320 0.6235
Na ×1 at 0.4997 0.7346 0.6271
Na ×1 at 0.0025 0.7373 0.1271
Na ×1 at 0.4951 0.7358 0.1255
Na ×1 at 0.5071 0.2554 0.8727
Na ×1 at 0.9972 0.2574 0.8748
Na ×1 at 0.4931 0.2649 0.3761
Na ×1 at 0.7628 0.0833 0.1266
Li ×1 at 0.9601 0.2944 0.3929
Li ×1 at 0.7569 0.0996 0.6105
Fe ×1 at 0.7557 0.6457 0.8894
Fe ×1 at 0.7455 0.6557 0.3901
Fe ×1 at 0.2437 0.3454 0.6108
Fe ×1 at 0.2485 0.3490 0.1124
P ×1 at 0.2550 0.5823 0.8549
P ×1 at 0.2395 0.5849 0.3534
P ×1 at 0.7480 0.4072 0.6434
P ×1 at 0.7523 0.4128 0.1492
C ×1 at 0.7566 0.9379 0.8446
C ×1 at 0.7569 0.9596 0.3711
C ×1 at 0.2504 0.0554 0.6400
C ×1 at 0.2502 0.0577 0.1387
O ×1 at 0.2553 0.9112 0.6516
O ×1 at 0.2533 0.9127 0.1478
O ×1 at 0.7601 0.9008 0.9660
O ×1 at 0.7497 0.9042 0.4864
O ×1 at 0.7605 0.8302 0.7569
O ×1 at 0.7474 0.8665 0.2701
O ×1 at 0.0688 0.6766 0.8976
O ×1 at 0.4431 0.6812 0.8926
O ×1 at 0.0580 0.6882 0.3904
O ×1 at 0.4326 0.6747 0.3975
O ×1 at 0.2506 0.5571 0.7044
O ×1 at 0.7501 0.5604 0.5766
O ×1 at 0.2453 0.5625 0.2034
O ×1 at 0.7464 0.5678 0.0846
O ×1 at 0.2590 0.4283 0.9199
O ×1 at 0.7601 0.4323 0.7932
O ×1 at 0.2212 0.4296 0.4174
O ×1 at 0.7638 0.4370 0.2999
O ×1 at 0.5573 0.3109 0.6084
O ×1 at 0.9271 0.3063 0.5960
O ×1 at 0.5628 0.3147 0.1142
O ×1 at 0.9358 0.3188 0.1022
O ×1 at 0.2420 0.1446 0.7422
O ×1 at 0.2488 0.1447 0.2416
O ×1 at 0.2527 0.1161 0.5268
O ×1 at 0.2474 0.1189 0.0253
O ×1 at 0.7493 0.0770 0.8101
O ×1 at 0.7722 0.1033 0.3555
Volume 294.0 Å³ per formula unit, formation energy -5468 kJ/mol

NO2
Space group P-1 (No. 2), 6 atoms in the conventional cell
Cell: a = 4.112 Å, b = 5.497 Å, c = 5.510 Å, α = 63.19 °, β = 88.50 °, γ = 89.72 °
N ×2 at 0.1005 0.4403 0.5653
O ×2 at 0.6329 0.2002 0.1322
O ×2 at 0.6432 0.8712 0.7943
Volume 55.6 Å³ per formula unit, formation energy -15 kJ/mol